Relaxed crystal structures (calculated, from a machine-learned potential, ±0.7 kcal/mol per atom)

ZnCo2O4
Space group Pnma (No. 62), 28 atoms in the conventional cell
Cell: a = 8.633 Å, b = 2.785 Å, c = 9.934 Å
Zn ×4 at 0.2381 0.2500 0.8365
Co ×4 at 0.4054 0.7500 0.5966
Co ×4 at 0.5491 0.2500 0.8831
O ×4 at 0.9088 0.7500 0.5685
O ×4 at 0.0590 0.7500 0.2159
O ×4 at 0.6140 0.7500 0.5400
O ×4 at 0.8079 0.2500 0.3340
Volume 59.7 Å³ per formula unit, formation energy -223 kcal/mol

Na14Zn5Zr3P12O48
Space group P1 (No. 1), 246 atoms in the conventional cell
Cell: a = 8.929 Å, b = 15.463 Å, c = 21.714 Å, α = 89.73 °, β = 89.73 °, γ = 89.54 °
Na: neighbours 6 to 8 O at 2.24–3.05 Å
Zr: neighbours 6 O at 1.99–2.15 Å
Zn: neighbours 5 to 6 O at 1.96–2.30 Å
P: neighbours 4 O at 1.50–1.58 Å
O: neighbours 1 P at 1.50–1.58 Å, 0 to 1 Zn at 1.96–2.30 Å, 0 to 4 Na at 2.24–3.05 Å, 0 to 1 Zr at 1.99–2.15 Å
Volume 999.2 Å³ per formula unit, formation energy -4970 kcal/mol